# Relaxed crystal structures (computed, machine-learned potential, ±0.07 eV/atom)

### K2UMo2O11
Space group P2_1/c (No. 14), 64 atoms in the conventional cell
Cell: a = 7.624 Å, b = 10.732 Å, c = 13.234 Å, β = 97.25 °
K ×4 at 0.2470 0.5749 0.8673; neighbours 8 O at 2.70–3.13 Å
K ×4 at 0.9287 0.8476 0.0861; neighbours 8 O at 2.62–3.37 Å
U ×4 at 0.4659 0.7480 0.1410; neighbours 7 O at 1.80–2.39 Å
Mo ×4 at 0.5093 0.9030 0.9032; neighbours 5 O at 1.71–2.33 Å
Mo ×4 at 0.7714 0.5581 0.8537; neighbours 4 O at 1.73–1.82 Å
O ×4 at 0.4258 0.0616 0.9220; neighbours 2 Mo at 1.85–2.33 Å, 1 U at 2.39 Å, 1 K at 2.86 Å
O ×4 at 0.4108 0.7738 0.9623; neighbours 1 Mo at 1.80 Å, 1 U at 2.36 Å, 1 K at 2.70 Å
O ×4 at 0.2627 0.8253 0.1609; neighbours 1 U at 1.81 Å, 2 K at 2.62–2.95 Å
O ×4 at 0.6851 0.4284 0.9215; neighbours 1 Mo at 1.82 Å, 1 U at 2.31 Å, 1 K at 2.78 Å
O ×4 at 0.6753 0.6761 0.1269; neighbours 1 U at 1.80 Å, 2 K at 2.76 Å
O ×4 at 0.4281 0.8863 0.7726; neighbours 1 Mo at 1.77 Å, 1 U at 2.31 Å
O ×4 at 0.8958 0.6459 0.9457; neighbours 1 Mo at 1.73 Å, 2 K at 2.84–3.09 Å
O ×4 at 0.5954 0.6525 0.7881; neighbours 1 Mo at 1.81 Å, 1 U at 2.33 Å, 1 K at 3.09 Å
O ×4 at 0.7344 0.8972 0.9090; neighbours 1 Mo at 1.71 Å, 1 K at 2.66 Å
O ×4 at 0.9187 0.5152 0.7696; neighbours 1 Mo at 1.74 Å, 2 K at 2.74–2.85 Å
O ×4 at 0.9142 0.3432 0.6301; neighbours 3 K at 3.13–3.37 Å
Volume 268.6 Å³ per formula unit, formation energy −2.158 eV/atom

### Na3MnO3
Space group P4_2/mnm (No. 136), 28 atoms in the conventional cell
Cell: a = 9.518 Å, c = 4.289 Å
Na ×4 at 0.6595 0.3405 0.5000; neighbours 4 O at 2.27–2.32 Å
Na ×8 at 0.6185 0.1352 0.0000; neighbours 4 O at 2.20–2.58 Å
Mn ×4 at 0.1099 0.8901 0.5000; neighbours 4 O at 1.85–1.95 Å
O ×4 at 0.5943 0.4057 0.0000; neighbours 2 Mn at 1.95 Å, 4 Na at 2.32–2.58 Å
O ×8 at 0.6050 0.8039 0.0000; neighbours 1 Mn at 1.85 Å, 4 Na at 2.20–2.29 Å
Volume 97.1 Å³ per formula unit, formation energy −1.756 eV/atom

### MgH12SeO9
Space group P1 (No. 1), 23 atoms in the conventional cell
Cell: a = 3.438 Å, b = 7.505 Å, c = 8.884 Å, α = 92.49 °, β = 92.02 °, γ = 100.14 °
Mg ×1 at 0.1331 0.6938 0.7525; neighbours 4 O at 1.94–1.98 Å
H ×1 at 0.8294 0.0285 0.7107; neighbours 1 O at 0.99 Å
H ×1 at 0.8497 0.5949 0.2080; neighbours 1 O at 0.96 Å
H ×1 at 0.8220 0.4894 0.5246; neighbours 1 O at 0.99 Å
H ×1 at 0.1063 0.6371 0.4440; neighbours 1 O at 0.97 Å
H ×1 at 0.2748 0.2173 0.8476; neighbours 1 O at 0.99 Å
H ×1 at 0.7576 0.9050 0.4314; neighbours 1 H at 0.74 Å
H ×1 at 0.5996 0.2323 0.3922; neighbours 1 O at 0.96 Å
H ×1 at 0.7841 0.9371 0.3539; neighbours 1 H at 0.74 Å
H ×1 at 0.5757 0.5219 0.8956; neighbours 1 O at 0.96 Å
H ×1 at 0.0256 0.3264 0.1652; neighbours 1 O at 0.97 Å
H ×1 at 0.2054 0.7445 0.1887; neighbours 1 O at 0.98 Å
H ×1 at 0.3640 0.2090 0.5394; neighbours 1 O at 0.97 Å
Se ×1 at 0.6150 0.0957 0.0311; neighbours 3 O at 1.62–1.80 Å
O ×1 at 0.6132 0.6233 0.8316; neighbours 1 H at 0.96 Å, 2 Mg at 1.94 Å
O ×1 at 0.1097 0.0819 0.6954; neighbours 1 H at 0.99 Å, 1 O at 1.47 Å
O ×1 at 0.2689 0.9672 0.1158; neighbours 1 Se at 1.62 Å
O ×1 at 0.3427 0.9556 0.7606; neighbours 1 O at 1.47 Å, 1 Mg at 1.97 Å
O ×1 at 0.1315 0.6250 0.2292; neighbours 2 H at 0.96 Å
O ×1 at 0.9897 0.6104 0.5403; neighbours 2 H at 0.97–0.99 Å, 1 Mg at 1.98 Å
O ×1 at 0.7788 0.2492 0.1879; neighbours 1 H at 0.97 Å, 1 Se at 1.78 Å
O ×1 at 0.3773 0.2662 0.9499; neighbours 1 H at 0.99 Å, 1 Se at 1.80 Å
O ×1 at 0.5913 0.2788 0.4948; neighbours 2 H at 0.96 Å
Volume 225.2 Å³ per formula unit, formation energy −1.028 eV/atom

### UFe5Sn
Space group Pnma (No. 62), 28 atoms in the conventional cell
Cell: a = 8.064 Å, b = 4.917 Å, c = 10.503 Å
U ×4 at 0.7492 0.7500 0.9404; neighbours 15 Fe at 2.80–3.29 Å, 4 Sn at 3.23–3.36 Å, 4 U at 4.87–4.90 Å
Fe ×4 at 0.4316 0.2500 0.6075; neighbours 7 Fe at 2.50–3.52 Å, 3 Sn at 2.65–2.98 Å, 3 U at 2.91–3.12 Å
Fe ×4 at 0.0915 0.2500 0.5205; neighbours 8 Fe at 2.49–2.90 Å, 1 Sn at 2.77 Å, 3 U at 2.80–2.87 Å
Fe ×8 at 0.9324 0.9984 0.6861; neighbours 7 Fe at 2.44–2.50 Å, 2 Sn at 2.73 Å, 3 U at 3.13–3.29 Å
Fe ×4 at 0.8153 0.7500 0.2487; neighbours 7 Fe at 2.44–2.54 Å, 2 Sn at 2.74 Å, 3 U at 3.22–3.28 Å
Sn ×4 at 0.8644 0.2500 0.1397; neighbours 10 Fe at 2.65–2.98 Å, 4 U at 3.23–3.36 Å
Volume 104.1 Å³ per formula unit, formation energy −0.063 eV/atom

### InH4AsO6
Space group Pbca (No. 61), 96 atoms in the conventional cell
Cell: a = 9.033 Å, b = 10.290 Å, c = 10.412 Å
In ×8 at 0.3518 0.3157 0.1234; neighbours 6 O at 2.10–2.22 Å
As ×8 at 0.0360 0.1308 0.1582; neighbours 4 O at 1.68 Å
H ×8 at 0.1249 0.0946 0.4598; neighbours 1 O at 0.97 Å
H ×8 at 0.1877 0.9814 0.5498; neighbours 1 O at 0.98 Å
H ×8 at 0.3090 0.1693 0.8689; neighbours 1 O at 0.98 Å
H ×8 at 0.1681 0.0852 0.8204; neighbours 1 O at 0.99 Å
O ×8 at 0.0181 0.1841 0.3099; neighbours 1 As at 1.68 Å, 1 In at 2.14 Å
O ×8 at 0.9158 0.2160 0.0677; neighbours 1 As at 1.68 Å, 1 In at 2.10 Å
O ×8 at 0.2110 0.1519 0.1070; neighbours 1 As at 1.68 Å, 1 In at 2.12 Å
O ×8 at 0.9958 0.9720 0.1429; neighbours 1 As at 1.68 Å, 1 In at 2.13 Å
O ×8 at 0.1607 0.0735 0.5455; neighbours 2 H at 0.97 Å, 1 In at 2.22 Å
O ×8 at 0.2729 0.1077 0.8037; neighbours 2 H at 0.98 Å, 1 In at 2.16 Å
Volume 121.0 Å³ per formula unit, formation energy −1.429 eV/atom

### CsLi2H3O3
Space group P2_1/m (No. 11), 18 atoms in the conventional cell
Cell: a = 6.052 Å, b = 5.982 Å, c = 6.518 Å, β = 113.02 °
Cs ×2 at 0.4771 0.7500 0.2902; neighbours 10 O at 2.96–3.96 Å
Li ×4 at 0.9438 0.4495 0.2424; neighbours 3 O at 1.85–1.92 Å
H ×2 at 0.1038 0.7500 0.4668; neighbours 1 O at 0.97 Å
H ×2 at 0.8677 0.7500 0.9616; neighbours 1 O at 0.96 Å
H ×2 at 0.4651 0.7500 0.7873; neighbours 1 O at 0.96 Å
O ×2 at 0.3012 0.7500 0.7752; neighbours 1 H at 0.96 Å, 2 Li at 1.87 Å, 4 Cs at 3.10–3.71 Å
O ×2 at 0.8310 0.7500 0.8036; neighbours 1 H at 0.96 Å, 2 Li at 1.92 Å, 4 Cs at 3.19–3.96 Å
O ×2 at 0.9776 0.7500 0.3180; neighbours 1 H at 0.97 Å, 2 Li at 1.85 Å, 2 Cs at 2.96–3.10 Å
Volume 108.6 Å³ per formula unit, formation energy −1.621 eV/atom

### Ag3AuSe2
Space group I4_132 (No. 214), 48 atoms in the conventional cell
Cell: a = 9.893 Å
Ag ×24 at 0.3793 0.5000 0.7500; neighbours 4 Se at 2.72–2.85 Å
Au ×8 at 0.1250 0.1250 0.1250; neighbours 2 Se at 2.47 Å
Se ×16 at 0.2310 0.7310 0.7690; neighbours 1 Au at 2.47 Å, 6 Ag at 2.72–2.85 Å
Volume 121.0 Å³ per formula unit, formation energy −0.126 eV/atom

### Ni5P8O28
Space group P-1 (No. 2), 82 atoms in the conventional cell
Cell: a = 8.705 Å, b = 10.410 Å, c = 12.190 Å, α = 80.07 °, β = 73.90 °, γ = 65.42 °
Ni ×2 at 0.7513 0.7530 0.9352; neighbours 6 O at 1.82–2.10 Å
Ni ×2 at 0.1904 0.9909 0.7384; neighbours 5 O at 1.96–2.20 Å
Ni ×2 at 0.3865 0.7138 0.3904; neighbours 6 O at 1.82–1.99 Å
Ni ×2 at 0.7421 0.7551 0.4337; neighbours 6 O at 1.83–2.22 Å
Ni ×2 at 0.6080 0.2805 0.1070; neighbours 6 O at 1.81–1.95 Å
P ×2 at 0.1161 0.7151 0.7924; neighbours 4 O at 1.48–1.58 Å
P ×2 at 0.3479 0.9548 0.9595; neighbours 4 O at 1.47–1.58 Å
P ×2 at 0.3352 0.9493 0.4567; neighbours 4 O at 1.50–1.57 Å
P ×2 at 0.7245 0.4606 0.4009; neighbours 4 O at 1.47–1.60 Å
P ×2 at 0.7350 0.4614 0.9045; neighbours 4 O at 1.47–1.60 Å
P ×2 at 0.0979 0.7172 0.2890; neighbours 4 O at 1.48–1.60 Å
P ×2 at 0.6490 0.7989 0.6922; neighbours 4 O at 1.49–1.61 Å
P ×2 at 0.6501 0.8065 0.1927; neighbours 4 O at 1.49–1.60 Å
O ×2 at 0.4376 0.0331 0.8561; neighbours 2 P at 1.58–1.60 Å
O ×2 at 0.7422 0.8241 0.2775; neighbours 1 P at 1.55 Å, 2 Ni at 1.92–2.20 Å
O ×2 at 0.4955 0.8036 0.9679; neighbours 1 P at 1.57 Å, 2 Ni at 1.95–2.00 Å
O ×2 at 0.5605 0.5413 0.8701; neighbours 1 P at 1.54 Å, 1 Ni at 1.83 Å
O ×2 at 0.0155 0.2956 0.0968; neighbours 1 P at 1.53 Å, 1 Ni at 1.82 Å
O ×2 at 0.7455 0.3199 0.4725; neighbours 1 P at 1.54 Å, 1 Ni at 1.82 Å
O ×2 at 0.2760 0.0373 0.0613; neighbours 1 P at 1.47 Å, 1 Ni at 2.10 Å
O ×2 at 0.2685 0.6802 0.0328; neighbours 1 P at 1.55 Å, 1 Ni at 1.83 Å
O ×2 at 0.7738 0.0864 0.0884; neighbours 1 P at 1.57 Å, 2 Ni at 1.94–2.19 Å
O ×2 at 0.5332 0.2036 0.2542; neighbours 1 P at 1.55 Å, 1 Ni at 1.89 Å
O ×2 at 0.7811 0.5583 0.4369; neighbours 1 P at 1.47 Å, 1 Ni at 1.93 Å
O ×2 at 0.1362 0.6002 0.7141; neighbours 2 P at 1.58–1.60 Å
O ×2 at 0.4118 0.0380 0.3576; neighbours 2 P at 1.56–1.61 Å
O ×2 at 0.9774 0.6986 0.4044; neighbours 1 P at 1.54 Å, 1 Ni at 1.83 Å
O ×2 at 0.4969 0.2400 0.7522; neighbours 1 P at 1.50 Å, 1 Ni at 1.85 Å
O ×2 at 0.7902 0.5483 0.9562; neighbours 1 P at 1.47 Å, 1 Ni at 2.00 Å
O ×2 at 0.0931 0.8548 0.7300; neighbours 1 P at 1.48 Å, 1 Ni at 1.96 Å
O ×2 at 0.2899 0.6399 0.8298; neighbours 1 P at 1.54 Å, 1 Ni at 1.81 Å
O ×2 at 0.5098 0.1975 0.5346; neighbours 1 P at 1.57 Å, 2 Ni at 1.97 Å
O ×2 at 0.2678 0.0289 0.5629; neighbours 1 P at 1.50 Å, 2 Ni at 2.08–2.22 Å
O ×2 at 0.7572 0.7724 0.7765; neighbours 1 P at 1.50 Å, 1 Ni at 1.90 Å
O ×2 at 0.2800 0.6524 0.3139; neighbours 1 P at 1.54 Å, 1 Ni at 1.82 Å
O ×2 at 0.2199 0.9023 0.4129; neighbours 1 P at 1.53 Å, 1 Ni at 1.90 Å
O ×2 at 0.7489 0.7129 0.5905; neighbours 1 P at 1.49 Å, 1 Ni at 1.90 Å
O ×2 at 0.9570 0.1393 0.7696; neighbours 1 P at 1.48 Å, 1 Ni at 1.96 Å
O ×2 at 0.1224 0.5993 0.2097; neighbours 2 P at 1.60 Å
O ×2 at 0.4594 0.4740 0.6194; neighbours 1 P at 1.53 Å, 1 Ni at 1.86 Å
O ×2 at 0.7735 0.7258 0.0925; neighbours 1 P at 1.49 Å, 1 Ni at 1.94 Å
Volume 481.6 Å³ per formula unit, formation energy −1.853 eV/atom